Relaxed crystal structures (computed, ±5 kJ/mol per atom)

### ZnFeO3
Space group R3 (No. 146), 30 atoms in the conventional cell
Cell: a = 5.017 Å, c = 13.597 Å
Zn ×3 at 0.3333 0.6667 0.3027; neighbours 6 O at 2.02–2.20 Å
Zn ×3 at 0.3333 0.6667 0.0303; neighbours 6 O at 1.98–2.25 Å
Fe ×3 at 0.6667 0.3333 0.1789; neighbours 6 O at 1.82–1.91 Å
Fe ×3 at 0.0000 0.0000 0.1486; neighbours 6 O at 1.93–2.07 Å
O ×9 at 0.7054 0.6652 0.2463; neighbours 2 Fe at 1.82–2.07 Å, 2 Zn at 2.02–2.25 Å
O ×9 at 0.3701 0.3255 0.0894; neighbours 2 Fe at 1.91–1.93 Å, 2 Zn at 1.98–2.20 Å
Volume 49.4 Å³ per formula unit, formation energy -711 kJ/mol

### Ca2CuH6C6O12
Space group C2/c (No. 15), 108 atoms in the conventional cell
Cell: a = 22.327 Å, b = 8.672 Å, c = 6.285 Å, β = 101.71 °
Ca ×8 at 0.8427 0.6337 0.5717; neighbours 7 O at 2.27–2.60 Å
Cu ×4 at 0.0000 0.9087 0.7500; neighbours 4 O at 1.95–1.97 Å
H ×8 at 0.8790 0.0185 0.6210; neighbours 1 C at 1.09 Å
H ×8 at 0.9869 0.3388 0.5697; neighbours 1 C at 1.10 Å
H ×8 at 0.7181 0.5991 0.9828; neighbours 1 C at 1.10 Å
C ×8 at 0.8961 0.0884 0.7656; neighbours 1 H at 1.09 Å, 2 O at 1.23–1.28 Å
C ×8 at 0.9464 0.3490 0.4388; neighbours 1 H at 1.10 Å, 2 O at 1.24–1.27 Å
C ×8 at 0.7359 0.6079 0.1583; neighbours 1 H at 1.10 Å, 2 O at 1.24–1.27 Å
O ×8 at 0.9521 0.0685 0.8582; neighbours 1 C at 1.28 Å, 1 Cu at 1.95 Å
O ×8 at 0.8607 0.1786 0.8287; neighbours 1 C at 1.23 Å, 1 Ca at 2.32 Å
O ×8 at 0.9401 0.7487 0.7853; neighbours 1 C at 1.27 Å, 1 Cu at 1.97 Å, 1 Ca at 2.52 Å
O ×8 at 0.9085 0.4538 0.4415; neighbours 1 C at 1.24 Å, 2 Ca at 2.40–2.60 Å
O ×8 at 0.7939 0.8176 0.7295; neighbours 1 C at 1.24 Å, 1 Ca at 2.27 Å
O ×8 at 0.7862 0.5413 0.2334; neighbours 1 C at 1.27 Å, 2 Ca at 2.33–2.38 Å
Volume 297.9 Å³ per formula unit, formation energy -3671 kJ/mol

### LiScGeO4
Space group Pnma (No. 62), 28 atoms in the conventional cell
Cell: a = 10.625 Å, b = 5.967 Å, c = 4.943 Å
Li ×4 at 0.5000 0.0000 0.0000; neighbours 6 O at 2.08–2.31 Å
Sc ×4 at 0.2290 0.7500 0.9967; neighbours 6 O at 2.06–2.18 Å
Ge ×4 at 0.4107 0.7500 0.5529; neighbours 4 O at 1.72–1.78 Å
O ×4 at 0.4036 0.7500 0.2055; neighbours 1 Ge at 1.72 Å, 2 Li at 2.08 Å, 1 Sc at 2.12 Å
O ×4 at 0.0586 0.7500 0.7986; neighbours 1 Ge at 1.73 Å, 1 Sc at 2.06 Å, 2 Li at 2.19 Å
O ×8 at 0.3278 0.9702 0.7166; neighbours 1 Ge at 1.78 Å, 2 Sc at 2.08–2.18 Å, 1 Li at 2.31 Å
Volume 78.3 Å³ per formula unit, formation energy -1918 kJ/mol

### ZnMn3P3O13
Space group P2_1/m (No. 11), 40 atoms in the conventional cell
Cell: a = 7.310 Å, b = 6.194 Å, c = 9.850 Å, β = 102.83 °
Mn ×2 at 0.2010 0.2500 0.2379; neighbours 6 O at 1.88–2.37 Å
Mn ×2 at 0.7278 0.2500 0.1117; neighbours 5 O at 1.85–2.15 Å
Mn ×2 at 0.5000 0.5000 0.5000; neighbours 6 O at 1.91–2.22 Å
Zn ×2 at 0.7536 0.7500 0.3220; neighbours 6 O at 1.94–2.22 Å
P ×2 at 0.2653 0.2500 0.9760; neighbours 4 O at 1.53–1.56 Å
P ×2 at 0.7170 0.2500 0.7809; neighbours 4 O at 1.51–1.56 Å
P ×2 at 0.1557 0.7500 0.5726; neighbours 4 O at 1.48–1.55 Å
O ×2 at 0.0920 0.7500 0.7127; neighbours 1 P at 1.55 Å, 2 Mn at 1.93–2.30 Å
O ×4 at 0.7357 0.5601 0.1280; neighbours 1 P at 1.56 Å, 1 Mn at 1.93 Å, 1 Zn at 2.22 Å
O ×2 at 0.6580 0.2500 0.9191; neighbours 1 P at 1.52 Å, 1 Mn at 1.85 Å
O ×4 at 0.2847 0.5503 0.5783; neighbours 1 P at 1.55 Å, 1 Mn at 1.93 Å, 1 Zn at 2.15 Å
O ×2 at 0.9093 0.7500 0.9617; neighbours 1 P at 1.53 Å, 1 Mn at 1.95 Å
O ×2 at 0.6196 0.7500 0.5932; neighbours 3 Mn at 1.88–1.91 Å
O ×2 at 0.4304 0.2500 0.1020; neighbours 1 P at 1.53 Å, 2 Mn at 2.15–2.37 Å
O ×4 at 0.8277 0.0512 0.7592; neighbours 1 P at 1.51 Å, 1 Mn at 1.88 Å
O ×2 at 0.9971 0.7500 0.4500; neighbours 1 P at 1.48 Å, 1 Zn at 1.94 Å
O ×2 at 0.4676 0.7500 0.3344; neighbours 1 P at 1.56 Å, 1 Zn at 2.12 Å, 2 Mn at 2.22 Å
Volume 217.5 Å³ per formula unit, formation energy -4435 kJ/mol

Co3Al2GeO8
Space group Imm2 (No. 44), 28 atoms in the conventional cell
Cell: a = 5.715 Å, b = 5.812 Å, c = 8.281 Å
Al ×4 at 0.5000 0.2352 0.8796; neighbours 6 O at 1.81–2.06 Å
Co ×2 at 0.0000 0.0000 0.7431; neighbours 4 O at 1.92–1.94 Å
Co ×4 at 0.2566 0.0000 0.1229; neighbours 6 O at 1.99–2.15 Å
Ge ×2 at 0.5000 0.0000 0.5102; neighbours 4 O at 1.79–1.82 Å
O ×4 at 0.7595 0.0000 0.3820; neighbours 1 Ge at 1.82 Å, 2 Al at 2.06 Å, 1 Co at 2.15 Å
O ×4 at 0.0000 0.2548 0.1404; neighbours 1 Ge at 1.79 Å, 1 Al at 1.98 Å, 2 Co at 2.09 Å
O ×4 at 0.7198 0.0000 0.8750; neighbours 2 Al at 1.86 Å, 2 Co at 1.94–2.06 Å
O ×4 at 0.5000 0.7581 0.0985; neighbours 1 Al at 1.81 Å, 3 Co at 1.92–1.99 Å
Volume 137.5 Å³ per formula unit, formation energy -2925 kJ/mol

NaGaTe2O6
Space group Pbca (No. 61), 80 atoms in the conventional cell
Cell: a = 7.793 Å, b = 13.237 Å, c = 10.290 Å
Na ×8 at 0.8234 0.6448 0.2553; neighbours 8 O at 2.41–3.03 Å
Ga ×8 at 0.1936 0.4808 0.0027; neighbours 6 O at 1.91–2.05 Å
Te ×8 at 0.9529 0.9259 0.2105; neighbours 3 O at 1.89–1.91 Å
Te ×8 at 0.5794 0.7348 0.5089; neighbours 3 O at 1.85–1.91 Å
O ×8 at 0.6306 0.9585 0.6233; neighbours 1 Te at 1.89 Å, 1 Ga at 1.91 Å, 2 Na at 2.44–3.03 Å
O ×8 at 0.0743 0.7359 0.8117; neighbours 1 Te at 1.85 Å, 2 Na at 2.58–2.60 Å
O ×8 at 0.0004 0.9910 0.3719; neighbours 1 Te at 1.91 Å, 2 Ga at 1.99–2.05 Å, 1 Na at 2.78 Å
O ×8 at 0.7642 0.3717 0.9785; neighbours 1 Te at 1.89 Å, 1 Ga at 1.99 Å, 1 Na at 2.41 Å
O ×8 at 0.3181 0.0471 0.6611; neighbours 1 Te at 1.89 Å, 1 Ga at 1.93 Å, 1 Na at 2.68 Å
O ×8 at 0.3714 0.6638 0.4750; neighbours 1 Te at 1.91 Å, 1 Ga at 2.00 Å, 1 Na at 2.41 Å
Volume 132.7 Å³ per formula unit, formation energy -1556 kJ/mol

LaRu2Al10
Space group Cmcm (No. 63), 52 atoms in the conventional cell
Cell: a = 9.096 Å, b = 10.280 Å, c = 9.172 Å
La ×4 at 0.5000 0.6230 0.2500; neighbours 16 Al at 3.20–3.65 Å, 4 Ru at 3.48 Å
Al ×8 at 0.5000 0.8776 0.0501; neighbours 6 Al at 2.61–2.82 Å, 2 Ru at 2.67 Å, 1 La at 3.20 Å
Al ×8 at 0.2275 0.0000 0.0000; neighbours 2 Ru at 2.58 Å, 8 Al at 2.72–2.88 Å, 2 La at 3.34 Å
Al ×8 at 0.5000 0.6626 0.6017; neighbours 8 Al at 2.61–2.87 Å, 2 Ru at 2.62 Å, 2 La at 3.24–3.25 Å
Al ×8 at 0.7252 0.8640 0.2500; neighbours 2 Ru at 2.58 Å, 8 Al at 2.66–2.86 Å, 2 La at 3.21–3.65 Å
Al ×8 at 0.3512 0.1301 0.2500; neighbours 7 Al at 2.66–2.88 Å, 2 Ru at 2.76 Å, 1 La at 3.20 Å
Ru ×8 at 0.7500 0.7500 0.0000; neighbours 10 Al at 2.58–2.76 Å, 2 La at 3.48 Å
Volume 214.4 Å³ per formula unit, formation energy -665 kJ/mol